## Relaxed crystal structures (computed, machine-learned potential, ±0.05 eV per atom)

### Pd3B
Space group Pnma (No. 62), 16 atoms in the conventional cell
Cell: a = 5.442 Å, b = 7.538 Å, c = 4.822 Å
B ×4 at 0.1113 0.7500 0.5647; neighbours 8 Pd at 2.14–2.70 Å
Pd ×8 at 0.8193 0.9298 0.6719; neighbours 3 B at 2.15–2.70 Å, 11 Pd at 2.71–2.95 Å
Pd ×4 at 0.0370 0.2500 0.8459; neighbours 2 B at 2.14–2.19 Å, 12 Pd at 2.80–2.95 Å
Volume 49.5 Å³ per formula unit, formation energy -1.09 eV per formula unit

### Li4Mo3O12
Space group P-1 (No. 2), 76 atoms in the conventional cell
Cell: a = 5.141 Å, b = 9.907 Å, c = 17.892 Å, α = 90.27 °, β = 90.02 °, γ = 90.11 °
Li ×2 at 0.8752 0.2453 0.7542; neighbours 6 O at 1.98–2.17 Å
Li ×2 at 0.6250 0.7439 0.2548; neighbours 6 O at 1.98–2.18 Å
Li ×2 at 0.7418 0.0768 0.4733; neighbours 6 O at 2.03–2.27 Å
Li ×2 at 0.7852 0.9159 0.9680; neighbours 4 O at 1.97–2.01 Å
Li ×2 at 0.2809 0.5829 0.5316; neighbours 6 O at 1.98–2.46 Å
Li ×2 at 0.2429 0.4237 0.0269; neighbours 6 O at 2.04–2.25 Å
Li ×2 at 0.7170 0.2514 0.3066; neighbours 6 O at 2.03–2.21 Å
Li ×2 at 0.7827 0.7516 0.8060; neighbours 6 O at 2.03–2.21 Å
Mo ×2 at 0.6854 0.2415 0.9525; neighbours 6 O at 1.73–2.73 Å
Mo ×2 at 0.8131 0.7420 0.4527; neighbours 6 O at 1.73–2.72 Å
Mo ×2 at 0.7492 0.5236 0.6629; neighbours 4 O at 1.74–1.82 Å
Mo ×2 at 0.7657 0.4714 0.1545; neighbours 4 O at 1.74–1.88 Å
Mo ×2 at 0.2649 0.0277 0.3456; neighbours 4 O at 1.74–1.88 Å
Mo ×2 at 0.2487 0.9772 0.8359; neighbours 4 O at 1.74–1.82 Å
O ×2 at 0.9120 0.0307 0.5781; neighbours 2 Mo at 1.74–2.72 Å, 2 Li at 2.12–2.27 Å
O ×2 at 0.5634 0.9467 0.0909; neighbours 2 Mo at 1.79–2.39 Å
O ×2 at 0.0619 0.5513 0.4105; neighbours 2 Mo at 1.79–2.40 Å, 2 Li at 2.44–2.46 Å
O ×2 at 0.4113 0.4709 0.9219; neighbours 2 Mo at 1.74–2.73 Å, 2 Li at 2.12–2.25 Å
O ×2 at 0.9540 0.6417 0.7140; neighbours 1 Mo at 1.82 Å, 2 Li at 2.03–2.16 Å
O ×2 at 0.5447 0.3621 0.2122; neighbours 1 Mo at 1.88 Å, 2 Li at 2.05–2.21 Å
O ×2 at 0.0436 0.1369 0.2881; neighbours 1 Mo at 1.88 Å, 2 Li at 2.05–2.21 Å
O ×2 at 0.4547 0.8591 0.7855; neighbours 1 Mo at 1.82 Å, 2 Li at 2.03–2.16 Å
O ×2 at 0.6275 0.1101 0.7065; neighbours 1 Mo at 1.74 Å, 2 Li at 2.03–2.06 Å
O ×2 at 0.8653 0.8965 0.2232; neighbours 1 Mo at 1.74 Å, 2 Li at 1.98–2.03 Å
O ×2 at 0.3646 0.6031 0.2783; neighbours 1 Mo at 1.74 Å, 2 Li at 1.98–2.03 Å
O ×2 at 0.1279 0.3903 0.7934; neighbours 1 Mo at 1.74 Å, 2 Li at 2.03–2.06 Å
O ×2 at 0.8957 0.1106 0.9725; neighbours 1 Mo at 1.73 Å, 2 Li at 1.97–2.01 Å
O ×2 at 0.6124 0.8814 0.4629; neighbours 1 Mo at 1.73 Å, 2 Li at 2.05–2.19 Å
O ×2 at 0.1137 0.6192 0.0372; neighbours 1 Mo at 1.73 Å, 2 Li at 2.06–2.20 Å
O ×2 at 0.3985 0.3887 0.5278; neighbours 1 Mo at 1.73 Å, 2 Li at 1.98–2.02 Å
O ×2 at 0.9448 0.2530 0.4774; neighbours 1 Mo at 1.77 Å, 2 Li at 2.01–2.03 Å
O ×2 at 0.5579 0.7539 0.9780; neighbours 1 Mo at 1.76 Å, 2 Li at 1.99–2.04 Å
O ×2 at 0.9681 0.6212 0.8776; neighbours 1 Mo at 1.74 Å, 2 Li at 2.06–2.07 Å
O ×2 at 0.5159 0.3898 0.3732; neighbours 1 Mo at 1.74 Å, 2 Li at 2.01–2.09 Å
O ×2 at 0.0161 0.1095 0.1275; neighbours 1 Mo at 1.74 Å, 2 Li at 2.01–2.09 Å
O ×2 at 0.4694 0.8790 0.6222; neighbours 1 Mo at 1.74 Å, 2 Li at 2.05–2.07 Å
O ×2 at 0.6083 0.2392 0.8464; neighbours 1 Mo at 1.94 Å, 2 Li at 2.15–2.18 Å
O ×2 at 0.8937 0.7373 0.3469; neighbours 1 Mo at 1.94 Å, 2 Li at 2.15–2.17 Å
Volume 227.8 Å³ per formula unit, formation energy -36.21 eV per formula unit

### Dy4Cu7Sn11
Space group P4mm (No. 99), 22 atoms in the conventional cell
Cell: a = 4.355 Å, c = 24.722 Å
Dy ×1 at 0.5000 0.5000 0.1832; neighbours 9 Sn at 3.29–4.01 Å, 8 Cu at 3.32 Å, 4 Dy at 4.36 Å
Dy ×1 at 0.0000 0.0000 0.6777; neighbours 12 Cu at 3.09–3.29 Å, 5 Sn at 3.39–3.63 Å, 4 Dy at 4.36 Å
Dy ×1 at 0.0000 0.0000 0.9933; neighbours 4 Cu at 3.08 Å, 9 Sn at 3.15–3.53 Å, 4 Dy at 4.36 Å
Dy ×1 at 0.5000 0.5000 0.4999; neighbours 5 Cu at 3.10–3.25 Å, 8 Sn at 3.17 Å, 4 Dy at 4.36 Å
Cu ×2 at 0.5000 0.0000 0.0817; neighbours 4 Sn at 2.56–2.65 Å, 4 Cu at 3.08 Å, 4 Dy at 3.08–3.32 Å
Cu ×2 at 0.0000 0.5000 0.5890; neighbours 6 Cu at 2.42–3.08 Å, 2 Sn at 2.61 Å, 4 Dy at 3.09 Å
Cu ×1 at 0.5000 0.5000 0.6313; neighbours 5 Cu at 2.31–2.42 Å, 5 Dy at 3.25–3.29 Å
Cu ×1 at 0.0000 0.0000 0.2351; neighbours 5 Sn at 2.45–2.58 Å, 4 Dy at 3.34 Å
Cu ×1 at 0.5000 0.5000 0.7249; neighbours 1 Cu at 2.31 Å, 4 Sn at 2.61 Å, 4 Dy at 3.29 Å
Sn ×2 at 0.5000 0.0000 0.4062; neighbours 5 Sn at 2.85–3.08 Å, 2 Dy at 3.18 Å
Sn ×2 at 0.0000 0.5000 0.8987; neighbours 5 Sn at 2.87–3.08 Å, 2 Dy at 3.20 Å
Sn ×2 at 0.5000 0.0000 0.2909; neighbours 2 Cu at 2.58 Å, 5 Sn at 2.85–3.08 Å, 2 Dy at 3.44 Å
Sn ×2 at 0.0000 0.5000 0.7827; neighbours 2 Cu at 2.61 Å, 5 Sn at 2.87–3.08 Å, 2 Dy at 3.39 Å
Sn ×1 at 0.5000 0.5000 0.0208; neighbours 4 Cu at 2.65 Å, 5 Dy at 3.15–4.01 Å
Sn ×1 at 0.0000 0.0000 0.5309; neighbours 4 Cu at 2.61 Å, 5 Dy at 3.17–3.63 Å
Sn ×1 at 0.0000 0.0000 0.1361; neighbours 5 Cu at 2.45–2.56 Å, 5 Dy at 3.29–3.53 Å
Volume 468.9 Å³ per formula unit, formation energy -8.00 eV per formula unit
Same arrangement of atoms: Tb4Cu7Sn11

### NaTl2
Space group Fd-3m (No. 227), 48 atoms in the conventional cell, origin choice 2
Cell: a = 11.114 Å
Na ×16 at 0.0000 0.5000 0.0000; neighbours 6 Tl at 3.08 Å, 6 Na at 3.93 Å
Tl ×32 at 0.2745 0.2745 0.7745; neighbours 3 Na at 3.08 Å, 3 Tl at 3.16 Å
Volume 85.8 Å³ per formula unit, formation energy 0.06 eV per formula unit
Same arrangement of atoms: KTl2

### BaNi4O8
Space group P-31m (No. 162), 13 atoms in the conventional cell
Cell: a = 5.304 Å, c = 7.181 Å
Ba ×1 at 0.0000 0.0000 0.0000; neighbours 12 O at 2.89–3.06 Å
Ni ×4 at 0.3333 0.6667 0.7473; neighbours 4 O at 1.78–1.81 Å
O ×6 at 0.3463 0.3463 0.6892; neighbours 2 Ni at 1.78 Å, 1 Ba at 2.89 Å
O ×2 at 0.3333 0.6667 0.0000; neighbours 2 Ni at 1.81 Å, 3 Ba at 3.06 Å
Volume 175.0 Å³ per formula unit, formation energy -11.40 eV per formula unit
Same arrangement of atoms: BaCr4O8, BaCo4O8, BaFe4O8

### Na7Zr2Sn2Si5PO24
Space group P1 (No. 1), 123 atoms in the conventional cell
Cell: a = 9.025 Å, b = 9.030 Å, c = 21.989 Å, α = 89.84 °, β = 89.87 °, γ = 60.04 °
Na: neighbours 6 to 8 O at 2.34–3.03 Å
Zr: neighbours 6 O at 1.98–2.18 Å
Si: neighbours 4 O at 1.60–1.64 Å
Sn: neighbours 6 O at 1.96–2.18 Å
P: neighbours 4 O at 1.52–1.54 Å
O: neighbours 0 to 1 Si at 1.60–1.64 Å, 0 to 1 Sn at 1.96–2.18 Å, 0 to 3 Na at 2.34–3.03 Å, 0 to 1 Zr at 1.98–2.18 Å, 0 to 1 P at 1.52–1.54 Å
Volume 517.5 Å³ per formula unit, formation energy -115.29 eV per formula unit

### Na2CaSnSiS2O12
Space group Cc (No. 9), 228 atoms in the conventional cell
Cell: a = 15.290 Å, b = 8.736 Å, c = 22.240 Å, β = 92.86 °
Na ×4 at 0.3145 0.3501 0.2483; neighbours 8 O at 2.29–2.86 Å
Na ×4 at 0.4821 0.8487 0.5779; neighbours 6 O at 2.25–2.59 Å
Na ×4 at 0.0033 0.3303 0.9239; neighbours 10 O at 2.23–2.94 Å
Na ×4 at 0.4172 0.5151 0.5002; neighbours 6 O at 2.23–2.96 Å
Na ×4 at 0.1179 0.5041 0.8280; neighbours 7 O at 2.39–2.83 Å
Na ×4 at 0.2987 0.0331 0.1727; neighbours 7 O at 2.25–2.98 Å
Ca ×4 at 0.0068 0.0049 0.3646; neighbours 6 O at 2.19–2.39 Å
Ca ×4 at 0.1531 0.4914 0.6717; neighbours 7 O at 2.17–3.12 Å
Ca ×4 at 0.3237 0.9540 0.0174; neighbours 8 O at 2.22–2.92 Å
Si ×4 at 0.4977 0.2117 0.2664; neighbours 4 O at 1.58–1.67 Å
Si ×4 at 0.3178 0.6796 0.5934; neighbours 4 O at 1.58–1.69 Å
Si ×4 at 0.4882 0.1458 0.9347; neighbours 4 O at 1.58–1.69 Å
Sn ×4 at 0.0005 0.0107 0.6584; neighbours 6 O at 1.92–2.18 Å
Sn ×4 at 0.1770 0.4922 0.9884; neighbours 6 O at 1.92–2.17 Å
Sn ×4 at 0.3460 0.9886 0.3227; neighbours 6 O at 1.94–2.19 Å
S ×4 at 0.3633 0.6794 0.2407; neighbours 4 O at 1.44–1.51 Å
S ×4 at 0.1485 0.1536 0.2584; neighbours 4 O at 1.43–1.49 Å
S ×4 at 0.1647 0.1974 0.5794; neighbours 4 O at 1.43–1.54 Å
S ×4 at 0.0260 0.7178 0.5666; neighbours 4 O at 1.45–1.50 Å
S ×4 at 0.3081 0.6915 0.9022; neighbours 4 O at 1.43–1.50 Å
S ×4 at 0.2134 0.1778 0.9102; neighbours 4 O at 1.44–1.52 Å
O ×4 at 0.0289 0.7610 0.3328; neighbours 1 Si at 1.59 Å, 2 Na at 2.23–2.69 Å, 1 Ca at 2.28 Å
O ×4 at 0.4028 0.6163 0.2954; neighbours 1 S at 1.44 Å, 1 Ca at 2.37 Å, 1 Na at 2.86 Å
O ×4 at 0.0990 0.1313 0.3106; neighbours 1 S at 1.43 Å, 1 Ca at 2.19 Å
O ×4 at 0.4692 0.6362 0.7251; neighbours 1 Si at 1.66 Å, 1 Sn at 1.92 Å, 1 Na at 2.45 Å
O ×4 at 0.1126 0.9320 0.7046; neighbours 1 S at 1.49 Å, 1 Sn at 2.07 Å, 1 Na at 2.98 Å
O ×4 at 0.4230 0.3336 0.6891; neighbours 1 S at 1.51 Å, 1 Sn at 2.09 Å
O ×4 at 0.2502 0.1830 0.6105; neighbours 1 S at 1.45 Å, 1 Na at 2.43 Å, 1 Ca at 2.69 Å
O ×4 at 0.0289 0.5954 0.6110; neighbours 1 S at 1.45 Å, 1 Na at 2.38 Å, 1 Ca at 2.45 Å
O ×4 at 0.2619 0.6471 0.6496; neighbours 1 Si at 1.58 Å, 1 Ca at 2.22 Å, 2 Na at 2.30–2.89 Å
O ×4 at 0.1490 0.6325 0.0643; neighbours 1 S at 1.54 Å, 1 Sn at 2.15 Å, 1 Na at 2.59 Å, 1 Ca at 2.62 Å
O ×4 at 0.2781 0.4082 0.0313; neighbours 1 Si at 1.67 Å, 1 Sn at 1.92 Å, 1 Na at 2.37 Å
O ×4 at 0.0908 0.3143 0.0198; neighbours 1 S at 1.50 Å, 1 Sn at 2.17 Å, 1 Na at 2.46 Å
O ×4 at 0.2634 0.6704 0.9600; neighbours 1 S at 1.50 Å, 1 Sn at 2.16 Å, 1 Ca at 2.92 Å, 1 Na at 2.96 Å
O ×4 at 0.2827 0.1455 0.9544; neighbours 1 S at 1.44 Å, 1 Ca at 2.25 Å
O ×4 at 0.4515 0.0438 0.9872; neighbours 1 Si at 1.59 Å, 1 Ca at 2.24 Å, 2 Na at 2.25–2.49 Å
O ×4 at 0.3148 0.1374 0.3961; neighbours 1 S at 1.50 Å, 1 Sn at 2.16 Å, 1 Ca at 2.81 Å, 1 Na at 2.93 Å
O ×4 at 0.4505 0.9215 0.3680; neighbours 1 Si at 1.67 Å, 1 Sn at 1.94 Å, 2 Na at 2.61–2.83 Å
O ×4 at 0.2482 0.8448 0.3481; neighbours 1 S at 1.52 Å, 1 Sn at 2.05 Å
O ×4 at 0.3968 0.3687 0.4124; neighbours 1 S at 1.46 Å, 2 Na at 2.34–2.39 Å, 1 Ca at 2.36 Å
O ×4 at 0.4827 0.6741 0.4384; neighbours 1 Si at 1.58 Å, 1 Na at 2.23 Å, 1 Ca at 2.25 Å
O ×4 at 0.1359 0.9123 0.4173; neighbours 1 S at 1.44 Å, 1 Ca at 2.39 Å, 1 Na at 2.94 Å
O ×4 at 0.0934 0.1723 0.6221; neighbours 1 S at 1.50 Å, 1 Sn at 2.18 Å, 1 Na at 2.46 Å, 1 Ca at 3.12 Å
O ×4 at 0.0545 0.8657 0.5950; neighbours 1 S at 1.49 Å, 1 Sn at 2.09 Å
O ×4 at 0.4182 0.5979 0.5972; neighbours 1 Si at 1.69 Å, 1 Sn at 1.96 Å, 2 Na at 2.28–2.45 Å
O ×4 at 0.0628 0.3985 0.7343; neighbours 1 Si at 1.58 Å, 1 Ca at 2.17 Å, 1 Na at 2.39 Å
O ×4 at 0.1539 0.6844 0.7448; neighbours 1 S at 1.45 Å, 1 Ca at 2.34 Å, 2 Na at 2.47–2.51 Å
O ×4 at 0.2794 0.3907 0.7255; neighbours 1 S at 1.45 Å, 1 Na at 2.38 Å, 1 Ca at 2.39 Å
O ×4 at 0.2616 0.6242 0.8512; neighbours 1 S at 1.43 Å, 2 Na at 2.47 Å
O ×4 at 0.1918 0.3459 0.9126; neighbours 1 S at 1.51 Å, 1 Sn at 2.14 Å, 2 Na at 2.55–2.91 Å
O ×4 at 0.0923 0.5810 0.9313; neighbours 1 Si at 1.69 Å, 1 Sn at 1.93 Å, 2 Na at 2.44–2.58 Å
O ×4 at 0.1577 0.8949 0.0260; neighbours 1 S at 1.43 Å, 1 Ca at 2.61 Å
O ×4 at 0.3354 0.1407 0.0854; neighbours 1 Si at 1.60 Å, 1 Ca at 2.22 Å, 2 Na at 2.25 Å
O ×4 at 0.4393 0.7578 0.0380; neighbours 1 S at 1.46 Å, 1 Ca at 2.49 Å, 2 Na at 2.55–2.84 Å
O ×4 at 0.3975 0.1377 0.2702; neighbours 1 Si at 1.67 Å, 1 Sn at 1.94 Å, 2 Na at 2.29–2.74 Å
O ×4 at 0.3511 0.8486 0.2468; neighbours 1 S at 1.50 Å, 1 Sn at 2.09 Å, 1 Na at 2.41 Å
O ×4 at 0.2382 0.0905 0.2675; neighbours 1 S at 1.48 Å, 1 Sn at 2.19 Å, 2 Na at 2.40–2.60 Å
Volume 247.2 Å³ per formula unit, formation energy -41.96 eV per formula unit

### Ce2Ru3Al15
Space group P6_3/mcm (No. 193), 80 atoms in the conventional cell
Cell: a = 13.056 Å, c = 9.028 Å
Ce ×6 at 0.0000 0.3952 0.7500; neighbours 16 Al at 3.13–3.87 Å, 4 Ru at 3.43 Å
Ce ×2 at 0.0000 0.0000 0.7500; neighbours 18 Al at 3.25–3.63 Å, 2 Ce at 4.51 Å
Al ×12 at 0.2480 0.5245 0.2500; neighbours 2 Ru at 2.63 Å, 7 Al at 2.69–2.91 Å, 2 Ce at 3.13–3.87 Å
Al ×12 at 0.6179 0.0000 0.8971; neighbours 6 Al at 2.63–2.79 Å, 2 Ru at 2.68 Å, 2 Ce at 3.19 Å
Al ×12 at 0.0000 0.2017 0.9732; neighbours 7 Al at 2.63–2.86 Å, 2 Ru at 2.67 Å, 3 Ce at 3.23–3.63 Å
Al ×12 at 0.4090 0.5910 0.0000; neighbours 2 Ru at 2.56 Å, 8 Al at 2.71–2.96 Å, 2 Ce at 3.35 Å
Al ×12 at 0.7136 0.8796 0.7500; neighbours 2 Ru at 2.65 Å, 8 Al at 2.69–2.86 Å, 2 Ce at 3.13–3.25 Å
Ru ×12 at 0.7970 0.5940 0.5000; neighbours 10 Al at 2.56–2.68 Å, 2 Ce at 3.43 Å
Volume 333.2 Å³ per formula unit, formation energy -11.29 eV per formula unit